## Crystal structure (computed, from a machine-learned potential, ±0.03 eV per atom)

### SmMnO3
Space group Pm-3m (No. 221), 5 atoms in the conventional cell
Cell: a = 3.813 Å
Sm ×1 at 0.0000 0.0000 0.0000; neighbours 12 O at 2.70 Å
Mn ×1 at 0.5000 0.5000 0.5000; neighbours 6 O at 1.91 Å
O ×3 at 0.0000 0.5000 0.5000; neighbours 2 Mn at 1.91 Å, 4 Sm at 2.70 Å
Volume 55.5 Å³ per formula unit, formation energy -14.15 eV per formula unit
Same arrangement of atoms: CsCaBr3, CaScO3, EuRuO3, CsOsO3

* * *

## Polymorphs of SmMnO3 (±7 meV/atom)

1) Pm-3m, 55.5 Å³ per formula unit, energy above the lowest 167 meV/atom; a = 3.813 Å
   Sm (0.000, 0.000, 0.000): 12 O at 2.70 Å
   Mn (0.500, 0.500, 0.500): 6 O at 1.91 Å
   O (0.000, 0.500, 0.500): 2 Mn at 1.91 Å, 4 Sm at 2.70 Å

2) Pnma, 58.2 Å³ per formula unit, energy above the lowest 0 meV/atom; a = 5.863 Å, b = 7.437 Å, c = 5.335 Å
   Sm (0.921, 0.250, 0.516): 9 O at 2.31–3.18 Å
   Mn (0.000, 0.000, 0.000): 6 O at 1.92–2.22 Å
   O (0.324, 0.951, 0.205): 2 Mn at 1.92–2.22 Å, 3 Sm at 2.34–2.58 Å
   O (0.469, 0.750, 0.601): 2 Mn at 1.94 Å, 3 Sm at 2.31–3.18 Å

* * *

## Polymorphs of SmFe10Mo2N (±9 kJ/mol)

1) C2/m, 186.1 Å³ per formula unit, relative energy 241.8 kJ/mol; a = 12.488 Å, b = 4.470 Å, c = 8.770 Å, β = 130.5 °
   Sm (0.500, 0.500, 0.000): 2 N at 2.23 Å, 18 Fe at 2.84–4.11 Å, 2 Mo at 3.56 Å
   Fe (0.498, 0.000, 0.224): 1 N at 1.98 Å, 10 Fe at 2.41–3.27 Å, 2 Mo at 2.46–2.96 Å, 2 Sm at 2.99 Å
   Fe (0.797, 0.500, 0.811): 1 N at 1.92 Å, 9 Fe at 2.38–3.39 Å, 2 Mo at 2.80 Å, 2 Sm at 2.95 Å
   Fe (0.314, 0.500, 0.536): 10 Fe at 2.39–3.39 Å, 3 Mo at 2.61–2.76 Å, 1 Sm at 3.11 Å
   Fe (0.250, 0.000, 0.054): 11 Fe at 2.41–3.27 Å, 1 Mo at 2.45 Å, 3 Sm at 2.84–4.11 Å
   Fe (0.561, 0.500, 0.682): 9 Fe at 2.38–3.15 Å, 4 Mo at 2.71–3.00 Å, 1 Sm at 3.34 Å
   Mo (0.369, 0.000, 0.412): 12 Fe at 2.45–3.00 Å, 1 Mo at 2.55 Å, 1 Sm at 3.56 Å
   N (0.000, 0.500, 0.000): 4 Fe at 1.92–1.98 Å, 2 Sm at 2.23 Å
2) Immm, 180.5 Å³ per formula unit, relative energy 0.0 kJ/mol; a = 4.823 Å, b = 8.621 Å, c = 8.685 Å
   Sm (0.000, 0.000, 0.500): 2 N at 2.41 Å, 18 Fe at 3.08–3.29 Å, 2 Mo at 3.11 Å
   Fe (0.000, 0.500, 0.779): 1 N at 1.92 Å, 8 Fe at 2.48–2.71 Å, 2 Mo at 2.71 Å, 2 Sm at 3.08 Å
   Fe (0.500, 0.223, 0.500): 1 N at 1.92 Å, 8 Fe at 2.49–2.71 Å, 2 Mo at 2.69 Å, 2 Sm at 3.08 Å
   Fe (0.750, 0.250, 0.750): 8 Fe at 2.41–2.65 Å, 2 Mo at 2.66 Å, 2 Sm at 3.29 Å
   Fe (0.500, 0.500, 0.360): 9 Fe at 2.43–2.70 Å, 4 Mo at 2.95 Å, 1 Sm at 3.13 Å
   Mo (0.000, 0.639, 0.500): 1 Mo at 2.39 Å, 12 Fe at 2.66–2.95 Å, 1 Sm at 3.11 Å
   N (0.500, 0.000, 0.500): 4 Fe at 1.92 Å, 2 Sm at 2.41 Å

* * *

## Polymorphs of KSmMo2O8 (±1.9 kcal/mol)

a) I-4, 166.2 Å³ per formula unit, relative energy 4.5 kcal/mol
   K: 8 O at 2.61–2.63 Å
   Sm: 8 O at 2.45–2.46 Å
   Mo: 4 O at 1.77 Å
   Mo: 4 O at 1.77 Å
   O: 1 Mo at 1.77 Å, 1 Sm at 2.45 Å, 1 K at 2.63 Å
   O: 1 Mo at 1.77 Å, 1 Sm at 2.46 Å, 1 K at 2.61 Å
b) C2/c, 160.8 Å³ per formula unit, relative energy 0.0 kcal/mol
   K: 12 O at 2.75–3.22 Å
   Sm: 8 O at 2.30–2.59 Å
   Mo: 6 O at 1.74–2.52 Å
   O: 2 Mo at 1.74–2.52 Å, 2 K at 2.75 Å
   O: 1 Mo at 1.82 Å, 2 Sm at 2.40–2.59 Å, 1 K at 3.22 Å
   O: 2 Mo at 1.94–2.10 Å, 1 Sm at 2.30 Å, 1 K at 3.12 Å
   O: 1 Mo at 1.76 Å, 1 Sm at 2.35 Å, 2 K at 3.03–3.21 Å
c) Pbcn, 184.3 Å³ per formula unit, relative energy 0.8 kcal/mol
   K: 8 O at 2.68–3.23 Å
   Sm: 8 O at 2.33–2.54 Å
   Mo: 5 O at 1.72–2.67 Å
   O: 1 Mo at 1.72 Å, 2 K at 2.68–2.76 Å
   O: 1 Mo at 1.76 Å, 1 Sm at 2.37 Å, 1 K at 3.23 Å
   O: 1 Mo at 1.84 Å, 2 Sm at 2.42–2.54 Å
   O: 2 Mo at 1.79–2.67 Å, 1 Sm at 2.33 Å, 1 K at 2.80 Å

* * *

## Crystal structures (±3 kJ/mol per atom)

### Ba2MgSmMoO6
Space group P1 (No. 1), 11 atoms in the conventional cell
Cell: a = 5.889 Å, b = 5.967 Å, c = 6.197 Å, α = 66.65 °, β = 67.23 °, γ = 60.78 °
Ba ×1 at 0.8323 0.7752 0.5997; neighbours 9 O at 2.43–3.54 Å
Ba ×1 at 0.2714 0.2087 0.2549; neighbours 10 O at 2.72–3.46 Å
Sm ×1 at 0.0159 0.9948 0.9787; neighbours 6 O at 2.16–2.52 Å
Mg ×1 at 0.6367 0.5418 0.0957; neighbours 4 O at 1.91–2.02 Å
Mo ×1 at 0.4831 0.4858 0.5642; neighbours 6 O at 2.03–2.53 Å
O ×1 at 0.7365 0.7414 0.2095; neighbours 1 Mg at 1.98 Å, 1 Sm at 2.44 Å, 1 Mo at 2.53 Å, 4 Ba at 2.79–3.54 Å
O ×1 at 0.2592 0.2643 0.7944; neighbours 1 Mo at 2.07 Å, 1 Sm at 2.34 Å, 4 Ba at 2.76–3.46 Å
O ×1 at 0.2231 0.8235 0.6718; neighbours 1 Mo at 2.03 Å, 1 Sm at 2.16 Å, 3 Ba at 2.67–3.32 Å
O ×1 at 0.7719 0.2133 0.3242; neighbours 1 Mg at 1.91 Å, 1 Mo at 2.24 Å, 3 Ba at 2.43–3.15 Å, 1 Sm at 2.52 Å
O ×1 at 0.2688 0.6653 0.2715; neighbours 1 Mg at 1.92 Å, 1 Mo at 2.22 Å, 1 Sm at 2.40 Å, 3 Ba at 2.56–3.21 Å
O ×1 at 0.6677 0.3797 0.8499; neighbours 1 Mg at 2.02 Å, 1 Mo at 2.16 Å, 1 Sm at 2.31 Å, 2 Ba at 2.66–2.92 Å
Volume 169.3 Å³ per formula unit, formation energy -2817 kJ/mol

### Rb2Mo9Se10
Space group R-3 (No. 148), 126 atoms in the conventional cell
Cell: a = 9.441 Å, c = 38.186 Å
Rb ×6 at 0.3333 0.6667 0.9615; neighbours 10 Se at 3.53–3.90 Å
Rb ×6 at 0.6667 0.3333 0.7566; neighbours 9 Se at 3.48–3.75 Å
Mo ×18 at 0.5031 0.6876 0.8139; neighbours 5 Se at 2.51–2.68 Å, 4 Mo at 2.62–2.77 Å
Mo ×18 at 0.1625 0.6496 0.7539; neighbours 4 Se at 2.56–2.68 Å, 6 Mo at 2.66–2.77 Å
Mo ×18 at 0.8286 0.9805 0.9703; neighbours 4 Se at 2.61–2.69 Å, 6 Mo at 2.66–2.74 Å
Se ×6 at 0.3333 0.6667 0.8665; neighbours 3 Mo at 2.51 Å, 1 Rb at 3.63 Å
Se ×18 at 0.9969 0.6236 0.8091; neighbours 4 Mo at 2.56–2.64 Å, 1 Rb at 3.57 Å
Se ×18 at 0.6676 0.9655 0.9113; neighbours 4 Mo at 2.58–2.69 Å, 2 Rb at 3.48–3.56 Å
Se ×18 at 0.9586 0.2979 0.9713; neighbours 4 Mo at 2.61–2.68 Å, 3 Rb at 3.53–3.90 Å
Volume 491.3 Å³ per formula unit, formation energy -1480 kJ/mol

### GeSbTe3
Space group R3m (No. 160), 15 atoms in the conventional cell
Cell: a = 4.077 Å, c = 30.045 Å
Ge ×3 at 0.3333 0.6667 0.0674; neighbours 6 Te at 2.80–3.07 Å
Sb ×3 at 0.3333 0.6667 0.2703; neighbours 6 Te at 2.98–3.06 Å
Te ×3 at 0.0000 0.0000 0.0021; neighbours 3 Sb at 3.06 Å, 3 Ge at 3.07 Å
Te ×3 at 0.0000 0.0000 0.2095; neighbours 3 Sb at 2.98 Å
Te ×3 at 0.6667 0.3333 0.1178; neighbours 3 Ge at 2.80 Å
Volume 144.1 Å³ per formula unit, formation energy -30 kJ/mol

* * *

## Crystal structure (±0.03 eV/atom)

### Sm2Mo3O12
Space group C2/c (No. 15), 68 atoms in the conventional cell
Cell: a = 7.610 Å, b = 11.462 Å, c = 11.404 Å, β = 109.29 °
Sm ×8 at 0.6747 0.1274 0.0925; neighbours 8 O at 2.36–2.45 Å
Mo ×8 at 0.8429 0.8577 0.9468; neighbours 5 O at 1.73–2.21 Å
Mo ×4 at 0.5000 0.1199 0.7500; neighbours 4 O at 1.74–1.80 Å
O ×8 at 0.4276 0.2970 0.5403; neighbours 1 Mo at 1.84 Å, 2 Sm at 2.36–2.43 Å
O ×8 at 0.6969 0.2072 0.7787; neighbours 1 Mo at 1.74 Å, 1 Sm at 2.40 Å
O ×8 at 0.3863 0.7869 0.5820; neighbours 2 Mo at 1.85–2.21 Å, 1 Sm at 2.37 Å
O ×8 at 0.8593 0.9637 0.0577; neighbours 1 Mo at 1.73 Å, 1 Sm at 2.45 Å
O ×8 at 0.7861 0.9314 0.8035; neighbours 1 Mo at 1.76 Å, 1 Sm at 2.37 Å
O ×8 at 0.4865 0.9593 0.1108; neighbours 1 Mo at 1.80 Å, 2 Sm at 2.45 Å
Volume 234.7 Å³ per formula unit, formation energy -2.630 eV/atom

* * *

## Lowest-energy products of mixtures of solids, 0 K

SmN + Ca3N2: no products of lower energy found

WBr6 + RbBr: no products of lower energy found

IrS2 + SrS: no products of lower energy found

SrS + MnS: no products of lower energy found

* * *

SmN + TmN: no products of lower energy found

Mn3N2 + PmN: no products of lower energy found

AuBr3 + TcBr4: no products of lower energy found

WF6 + 2 Al -> W + 2 AlF3
Formation energies (kJ/mol): WF6 -1794; Al 0; W 0; AlF3 -1515.
ΔE = 1×(0) + 2×(-1515) − 1×(-1794) − 2×(0) = -1236 ± 17 kJ/mol

3 Tl2Te3 + 5 Dy2Te3 -> 4 DyTe3 + 6 DyTlTe2
Formation energies (kJ/mol): Tl2Te3 -81.2; Dy2Te3 -797.5; DyTe3 -422.7; DyTlTe2 -460.7.
ΔE = 4×(-422.7) + 6×(-460.7) − 3×(-81.2) − 5×(-797.5) ≈ -224 ± 120 kJ/mol

2 ScCl3 + 3 Eu -> 2 Sc + 3 EuCl2
Formation energies (kJ/mol): ScCl3 -950.99; Eu 0.00; Sc 0.00; EuCl2 -825.51.
ΔE = 2×(0.00) + 3×(-825.51) − 2×(-950.99) − 3×(0.00) ≈ -575 ± 20 kJ/mol

SmBr3 + LaBr3: no products of lower energy found

3 TcS2 + 4 Y -> 3 Tc + 2 Y2S3
Formation energies (kJ/mol): TcS2 -199.6; Y 0.0; Tc 0.0; Y2S3 -1175.5.
ΔE = 3×(0.0) + 2×(-1175.5) − 3×(-199.6) − 4×(0.0) ≈ -1752 ± 40 kJ/mol

6 PdS + 7 Ga -> 3 Pd2Ga + 2 Ga2S3
Formation energies (kJ/mol): PdS -85; Ga 0; Pd2Ga -214; Ga2S3 -418.
ΔE = 3×(-214) + 2×(-418) − 6×(-85) − 7×(0) = -968 ± 60 kJ/mol

TmI3 + TlI3: no products of lower energy found

* * *

SmN + Tm → Sm + TmN   -14 ± 6 kcal/mol
TaBr5 + Au: no products of lower energy found
3 ZnBr2 + 2 Dy → 3 Zn + 2 DyBr3   -146 ± 5 kcal/mol
Yb2Se3 + Gd2Se3: no products of lower energy found
3 PtI2 + 2 Ir → 3 Pt + 2 IrI3   -9 ± 5 kcal/mol
CuTe + 2 Li → Cu + Li2Te   -77 ± 4 kcal/mol
Yb2Se3 + Cs2Se → 2 CsYbSe2   -34 ± 6 kcal/mol
SrI2 + CoI2: no products of lower energy found
IrS2 + Tb2S3: no products of lower energy found
PF5 + BeF2: no products of lower energy found

* * *

SmN + PmN: no products of lower energy found
CoCl2 + SnCl2: no products of lower energy found
ZrTe2 + Mn ⟶ MnTe + ZrTe   -0.30 ± 0.15 eV
NH3 + SmN: no products of lower energy found
4 CeO2 + Hf ⟶ 2 Ce2O3 + HfO2   -3.40 ± 0.3 eV
PtS + ThS2: no products of lower energy found